# TiS5Cl2O6 polymorphs (calculated, from a machine-learned potential, ±9 kJ/mol)

A) P-1, 253.7 Å³ per formula unit, energy above the lowest 0.0 kJ/mol
   Ti: 6 O at 1.63–2.28 Å
   S: 1 O at 1.47–1.57 Å, 1 to 2 S at 2.06–2.23 Å, 0 to 1 Cl at 2.14 Å
   Cl: 0 to 1 S at 2.14 Å
   O: 0 to 1 S at 1.47–1.57 Å, 1 Ti at 1.63–2.28 Å
B) P-1, 257.1 Å³ per formula unit, energy above the lowest 25.2 kJ/mol
   Ti: 6 O at 1.78–2.24 Å, 1 Ti at 2.77 Å
   S: 1 O at 1.46–1.59 Å, 0 to 1 Cl at 2.05–2.11 Å, 1 S at 2.00–2.11 Å
   Cl: 1 S at 2.05–2.11 Å
   O: 0 to 1 S at 1.46–1.59 Å, 0 to 2 Ti at 1.78–2.24 Å

* * *

# TiSO6 polymorphs (±1.2 kcal/mol)

1) P2_12_12_1, 106.2 Å³ per formula unit, energy above the lowest 0.0 kcal/mol; a = 5.024 Å, b = 9.003 Å, c = 9.395 Å
   Ti (0.279, 0.286, 0.631): 6 O at 1.70–2.27 Å
   S (0.248, 0.060, 0.179): 4 O at 1.43–1.51 Å
   O (0.049, 0.261, 0.468): 2 Ti at 1.70–1.93 Å
   O (0.283, 0.075, 0.029): 1 S at 1.43 Å
   O (0.217, 0.100, 0.723): 1 S at 1.51 Å, 1 Ti at 1.91 Å
   O (0.468, 0.400, 0.781): 1 S at 1.50 Å, 1 Ti at 1.98 Å
   O (0.431, 0.146, 0.265): 1 S at 1.46 Å, 1 Ti at 2.09 Å
   O (0.251, 0.472, 0.066): 1 Ti at 2.27 Å
2) Pna2_1, 117.8 Å³ per formula unit, energy above the lowest 0.9 kcal/mol; a = 11.822 Å, b = 7.853 Å, c = 5.077 Å
   Ti (0.892, 0.025, 0.267): 6 O at 1.71–2.22 Å
   S (0.787, 0.220, 0.753): 4 O at 1.43–1.50 Å
   O (0.010, 0.986, 0.017): 2 Ti at 1.71–1.91 Å
   O (0.379, 0.165, 0.786): 1 S at 1.43 Å
   O (0.825, 0.805, 0.298): 1 S at 1.50 Å, 1 Ti at 1.91 Å
   O (0.779, 0.153, 0.478): 1 S at 1.50 Å, 1 Ti at 1.99 Å
   O (0.290, 0.424, 0.939): 1 S at 1.47 Å, 1 Ti at 2.10 Å
   O (0.543, 0.789, 0.712): 1 Ti at 2.22 Å